Lowest-energy products of mixtures of solids, 0 K (computed, machine-learned potential)

9 MnO2 + 4 Bi ⟶ 2 Bi2O3 + 3 Mn3O4   -149 ± 14 kcal/mol
EuBr3 + SrBr2: no products of lower energy found
TbCl3 + SrCl2: no products of lower energy found
V2O5 + Lu2O3 ⟶ 2 LuVO4   -48 ± 5 kcal/mol

2 K2S + PtS2 ⟶ 2 KS + K2PtS2
Formation energies (kJ/mol): K2S -363; PtS2 -107; KS -217; K2PtS2 -509.
ΔE = 2×(-217) + 1×(-509) − 2×(-363) − 1×(-107) = -110 ± 20 kJ/mol

3 OsCl4 + 4 Pr ⟶ 3 Os + 4 PrCl3
Formation energies (kJ/mol): OsCl4 -240.6; Pr 0.0; Os 0.0; PrCl3 -1041.4.
ΔE = 3×(0.0) + 4×(-1041.4) − 3×(-240.6) − 4×(0.0) ≈ -3444 ± 40 kJ/mol

ThCl4 + AcCl3: no products of lower energy found

4 OsO2 + 3 U ⟶ 4 Os + U3O8
Formation energies (kJ/mol): OsO2 -285.013; U 0.000; Os 0.000; U3O8 -3633.535.
ΔE = 4×(0.000) + 1×(-3633.535) − 4×(-285.013) − 3×(0.000) ≈ -2493 ± 30 kJ/mol

AcCl3 + NdCl3: no products of lower energy found

Zr3N4 + P3N5: no products of lower energy found

ErF3 + UF6: no products of lower energy found

2 PbCl2 + Hf = 2 Pb + HfCl4
Formation energies (kJ/mol): PbCl2 -358.7; Hf 0.0; Pb 0.0; HfCl4 -1003.1.
ΔE = 2×(0.0) + 1×(-1003.1) − 2×(-358.7) − 1×(0.0) ≈ -286 ± 13 kJ/mol